## Bond lengths by coordination number (calculated)

bond: Re–Br
neighbours: 6
average length, median (Å): 2.51
average length, middle 80% (Å): 2.44–2.54
crystals: 5
example: RhReN5Br6Cl

---

bond,neighbours,"average length, median (Å)","average length, middle 80% (Å)",crystals,example
K–Se,4,3.20,2.89–3.31,24,KCu3TiSe4
K–Se,5,3.34,3.29–3.39,10,K12Ag4CAs8Se20O
K–Se,6,3.36,3.25–3.44,45,K3SnSe3
K–Se,7,3.44,3.36–3.48,21,K2Bi8Se13
K–Se,8,3.42,3.35–3.53,80,KCo2Se2
K–Se,9,3.49,3.43–3.63,20,KBiP2Se6
K–Se,10,3.49,3.38–3.64,7,KV5Se8

---

bond     neighbours  average length, median (Å)  average length, middle 80% (Å)  crystals  example
K(I)–Se  6           3.44                        3.34–3.57                       5         K2Cd3Se4

---

bond   neighbours  average length, median (Å)  average length, middle 80% (Å)  crystals  example
Li–Se  4           2.61                        2.52–2.71                       32        LiZr2Se2O2
Li–Se  5           2.67                        2.66–2.73                       5         Li10GeP2Se12
Li–Se  6           2.82                        2.67–2.87                       37        LiAsSe2

---

| bond | neighbours | average length, median (Å) | average length, middle 80% (Å) | crystals | example |
| --- | --- | --- | --- | --- | --- |
| Tc–Br | 6 | 2.50 | 2.44–2.52 | 5 | K2TcBr6 |

---

bond,neighbours,"average length, median (Å)","average length, middle 80% (Å)",crystals,example
Os–F,6,1.89,1.83–2.03,8,OsF5